## Crystal structures (computed, ±1.2 kcal/mol per atom)

### InGaP2
Space group R3m (No. 160), 12 atoms in the conventional cell
Cell: a = 3.997 Å, c = 19.640 Å
In ×3 at 0.3333 0.6667 0.1672; neighbours 4 P at 2.49–2.53 Å
Ga ×3 at 0.0000 0.0000 0.0001; neighbours 4 P at 2.35–2.42 Å
P ×3 at 0.0000 0.0000 0.1198; neighbours 1 Ga at 2.35 Å, 3 In at 2.49 Å
P ×3 at 0.3333 0.6667 0.2963; neighbours 3 Ga at 2.42 Å, 1 In at 2.53 Å
Volume 90.6 Å³ per formula unit, formation energy -36 kcal/mol
Same arrangement of atoms: ZnFeS2, CuGaTe2, Cd2TeSe, MgCdTe2

---

### InGaS3
Space group P1 (No. 1), 10 atoms in the conventional cell
Cell: a = 3.739 Å, b = 3.740 Å, c = 18.146 Å, α = 89.90 °, β = 89.92 °, γ = 60.03 °
In ×1 at 0.3671 0.2717 0.5291; neighbours 6 S at 2.49–2.72 Å
In ×1 at 0.6974 0.5995 0.8295; neighbours 6 S at 2.49–2.72 Å
Ga ×1 at 0.0332 0.9254 0.0411; neighbours 4 S at 2.19–2.37 Å
Ga ×1 at 0.7028 0.6027 0.3177; neighbours 4 S at 2.19–2.36 Å
S ×1 at 0.0363 0.9364 0.2646; neighbours 3 Ga at 2.36 Å
S ×1 at 0.3643 0.2665 0.7611; neighbours 3 In at 2.49 Å
S ×1 at 0.7013 0.6046 0.4382; neighbours 1 Ga at 2.19 Å, 3 In at 2.72 Å
S ×1 at 0.0334 0.9377 0.5975; neighbours 3 In at 2.49 Å
S ×1 at 0.6996 0.5919 0.0941; neighbours 3 Ga at 2.36 Å
S ×1 at 0.0312 0.9303 0.9204; neighbours 1 Ga at 2.19 Å, 3 In at 2.71 Å
Volume 109.9 Å³ per formula unit, formation energy -89 kcal/mol

---

### In2GaS4
Space group P3m1 (No. 156), 7 atoms in the conventional cell
Cell: a = 3.870 Å, c = 12.610 Å
In ×1 at 0.0000 0.0000 0.0074; neighbours 6 S at 2.68 Å
In ×1 at 0.3333 0.6667 0.6952; neighbours 4 S at 2.45–2.49 Å
Ga ×1 at 0.6667 0.3333 0.3051; neighbours 4 S at 2.27–2.38 Å
S ×1 at 0.3333 0.6667 0.8891; neighbours 4 In at 2.45–2.69 Å
S ×1 at 0.6667 0.3333 0.1252; neighbours 1 Ga at 2.27 Å, 3 In at 2.68 Å
S ×1 at 0.3333 0.6667 0.3705; neighbours 3 Ga at 2.38 Å
S ×1 at 0.6667 0.3333 0.6075; neighbours 3 In at 2.49 Å
Volume 163.6 Å³ per formula unit, formation energy -98 kcal/mol

---

### InGaS3
Space group P1 (No. 1), 25 atoms in the conventional cell
Cell: a = 6.585 Å, b = 6.588 Å, c = 15.053 Å, α = 86.29 °, β = 82.18 °, γ = 60.02 °
In ×1 at 0.3240 0.3436 0.0029; neighbours 6 S at 2.51–2.67 Å
In ×1 at 0.6615 0.6584 0.0132; neighbours 6 S at 2.49–2.76 Å
In ×1 at 0.0099 0.0059 0.0029; neighbours 6 S at 2.50–2.69 Å
In ×1 at 0.4208 0.9962 0.7403; neighbours 4 S at 2.43–2.47 Å
In ×1 at 0.7499 0.3333 0.7393; neighbours 4 S at 2.44–2.46 Å
Ga ×1 at 0.2574 0.6687 0.3165; neighbours 4 S at 2.22–2.35 Å
Ga ×1 at 0.5887 0.9868 0.2533; neighbours 4 S at 2.21–2.44 Å
Ga ×1 at 0.8169 0.0257 0.4484; neighbours 4 S at 2.24–2.37 Å
Ga ×1 at 0.1719 0.3139 0.4483; neighbours 4 S at 2.23–2.38 Å
Ga ×1 at 0.0815 0.6682 0.7544; neighbours 4 S at 2.21–2.30 Å
S ×1 at 0.4907 0.0074 0.4987; neighbours 2 Ga at 2.24 Å
S ×1 at 0.8308 0.3289 0.5015; neighbours 2 Ga at 2.23 Å
S ×1 at 0.1606 0.6697 0.4717; neighbours 3 Ga at 2.34–2.36 Å
S ×1 at 0.6404 0.0068 0.0901; neighbours 1 Ga at 2.44 Å, 3 In at 2.57–2.60 Å
S ×1 at 0.9781 0.3319 0.0912; neighbours 3 In at 2.49–2.51 Å
S ×1 at 0.2962 0.6702 0.0915; neighbours 3 In at 2.50–2.52 Å
S ×1 at 0.1046 0.3596 0.6820; neighbours 1 Ga at 2.30 Å, 2 In at 2.46 Å
S ×1 at 0.4097 0.6660 0.6777; neighbours 1 Ga at 2.30 Å, 2 In at 2.46 Å
S ×1 at 0.7994 0.9698 0.6793; neighbours 1 Ga at 2.30 Å, 2 In at 2.46 Å
S ×1 at 0.3775 0.9953 0.9031; neighbours 4 In at 2.43–2.72 Å
S ×1 at 0.6971 0.3326 0.9027; neighbours 4 In at 2.44–2.70 Å
S ×1 at 0.0234 0.6758 0.9025; neighbours 1 Ga at 2.21 Å, 3 In at 2.66–2.76 Å
S ×1 at 0.2421 0.3298 0.2897; neighbours 3 Ga at 2.30–2.38 Å
S ×1 at 0.6057 0.6445 0.2768; neighbours 2 Ga at 2.21 Å
S ×1 at 0.9052 0.0107 0.2900; neighbours 3 Ga at 2.31–2.37 Å
Volume 112.1 Å³ per formula unit, formation energy -88 kcal/mol

---

### InGaSb2
Space group P-4m2 (No. 115), 4 atoms in the conventional cell
Cell: a = 4.436 Å, c = 6.304 Å
In ×1 at 0.0000 0.0000 0.0000; neighbours 4 Sb at 2.78 Å
Ga ×1 at 0.5000 0.5000 0.5000; neighbours 4 Sb at 2.67 Å
Sb ×2 at 0.5000 0.0000 0.7348; neighbours 2 Ga at 2.67 Å, 2 In at 2.78 Å
Volume 124.1 Å³ per formula unit, formation energy -17 kcal/mol
Same arrangement of atoms: Hg2SeS, BC2N, CuFeS2, AlBN2

---

### InGa4Sb5
Space group R3m (No. 160), 30 atoms in the conventional cell
Cell: a = 4.363 Å, c = 53.536 Å
In ×3 at 0.6667 0.3333 0.9337; neighbours 4 Sb at 2.73–2.79 Å
Ga ×3 at 0.3333 0.6667 0.6686; neighbours 4 Sb at 2.64–2.66 Å
Ga ×3 at 0.6667 0.3333 0.7340; neighbours 4 Sb at 2.64–2.66 Å
Ga ×3 at 0.0000 0.0000 0.7993; neighbours 4 Sb at 2.64–2.66 Å
Ga ×3 at 0.3333 0.6667 0.8647; neighbours 4 Sb at 2.63–2.66 Å
Sb ×3 at 0.3333 0.6667 0.7179; neighbours 4 Ga at 2.64–2.66 Å
Sb ×3 at 0.6667 0.3333 0.7833; neighbours 4 Ga at 2.64–2.66 Å
Sb ×3 at 0.0000 0.0000 0.8487; neighbours 4 Ga at 2.64–2.66 Å
Sb ×3 at 0.3333 0.6667 0.9139; neighbours 1 Ga at 2.63 Å, 3 In at 2.73 Å
Sb ×3 at 0.6667 0.3333 0.9858; neighbours 3 Ga at 2.66 Å, 1 In at 2.79 Å
Volume 294.2 Å³ per formula unit, formation energy -46 kcal/mol
Same arrangement of atoms: ZnHg4Te5, Zn5Se4S, Zn4MnSe5, Zn4CdSe5

---

### InGaSe2
Space group I4/mcm (No. 140), 16 atoms in the conventional cell
Cell: a = 8.108 Å, c = 6.014 Å
In ×4 at 0.5000 0.5000 0.0000; neighbours 4 Se at 3.03 Å
Ga ×4 at 0.0000 0.5000 0.7500; neighbours 4 Se at 2.41 Å
Se ×8 at 0.8361 0.6639 0.5000; neighbours 2 Ga at 2.41 Å, 2 In at 3.03 Å
Volume 98.8 Å³ per formula unit, formation energy -58 kcal/mol

---

### InGaSe3
Space group P6_1 (No. 169), 30 atoms in the conventional cell
Cell: a = 6.935 Å, c = 18.729 Å
In ×6 at 0.3261 0.9924 0.8367; neighbours 5 Se at 2.59–2.85 Å
Ga ×6 at 0.6825 0.0118 0.9756; neighbours 4 Se at 2.38–2.44 Å
Se ×6 at 0.3113 0.9446 0.9883; neighbours 1 Ga at 2.39 Å, 2 In at 2.59–2.85 Å
Se ×6 at 0.3548 0.3777 0.8532; neighbours 1 Ga at 2.38 Å, 2 In at 2.60–2.83 Å
Se ×6 at 0.7201 0.6977 0.0128; neighbours 2 Ga at 2.42–2.44 Å, 1 In at 2.64 Å
Volume 130.0 Å³ per formula unit, formation energy -82 kcal/mol
Same arrangement of atoms: AlInSe3, InGaS3, AlInS3

---

## Crystal structures (±0.05 eV/atom)

### In2GaSn
Space group P1 (No. 1), 4 atoms in the conventional cell
Cell: a = 3.312 Å, b = 5.458 Å, c = 5.586 Å, α = 104.84 °, β = 98.62 °, γ = 94.36 °
In ×1 at 0.4429 0.9336 0.6576; neighbours 3 Ga at 2.99–3.24 Å, 6 In at 3.07–3.32 Å, 1 Sn at 3.22 Å
In ×1 at 0.9127 0.4123 0.5922; neighbours 1 Ga at 2.94 Å, 6 In at 3.07–3.32 Å, 3 Sn at 3.17–3.29 Å
Ga ×1 at 0.1105 0.0704 0.1369; neighbours 4 In at 2.94–3.24 Å, 3 Sn at 3.08–3.11 Å
Sn ×1 at 0.5338 0.5839 0.1132; neighbours 3 Ga at 3.08–3.11 Å, 4 In at 3.17–3.29 Å, 2 Sn at 3.31 Å
Volume 95.8 Å³ per formula unit, formation energy 0.050 eV/atom

### Sr11In3Ga4
Space group Fm-3m (No. 225), 144 atoms in the conventional cell
Cell: a = 17.256 Å
Sr ×48 at 0.8309 0.0000 0.3309; neighbours 2 Ga at 3.40 Å, 2 In at 3.49 Å, 10 Sr at 3.95–4.16 Å
Sr ×32 at 0.6326 0.8674 0.3674; neighbours 3 Ga at 3.35 Å, 3 In at 3.57 Å, 10 Sr at 3.96–4.58 Å
Sr ×4 at 0.0000 0.5000 0.0000; neighbours 12 Sr at 4.13 Å
Sr ×4 at 0.0000 0.0000 0.0000; neighbours 6 In at 3.79 Å, 8 Sr at 3.96 Å
In ×24 at 0.5000 0.0000 0.7196; neighbours 9 Sr at 3.49–3.79 Å
Ga ×32 at 0.6939 0.6939 0.3061; neighbours 3 Ga at 2.74 Å, 6 Sr at 3.35–3.40 Å
Volume 642.3 Å³ per formula unit, formation energy -0.397 eV/atom